Crystal structures (calculated, from a machine-learned potential, ±0.05 eV/atom)

Fe13Si2Sb2O28
Space group P-1 (No. 2), 45 atoms in the conventional cell
Cell: a = 5.498 Å, b = 8.540 Å, c = 11.420 Å, α = 85.91 °, β = 78.41 °, γ = 78.76 °
Fe ×2 at 0.1037 0.6378 0.4498
Fe ×2 at 0.6559 0.3547 0.1552
Fe ×2 at 0.3095 0.3842 0.6567
Fe ×2 at 0.2987 0.9642 0.4424
Fe ×2 at 0.2164 0.6328 0.1382
Fe ×1 at 0.0000 0.0000 0.0000
Fe ×2 at 0.4468 0.9819 0.1494
Si ×2 at 0.2423 0.3172 0.0090
Sb ×2 at 0.8800 0.9758 0.2833
O ×2 at 0.6883 0.4170 0.2930
O ×2 at 0.2243 0.4305 0.5036
O ×2 at 0.9396 0.3536 0.0055
O ×2 at 0.3260 0.1222 0.0104
O ×2 at 0.0552 0.1219 0.5555
O ×2 at 0.1574 0.8719 0.1375
O ×2 at 0.3042 0.3850 0.1269
O ×2 at 0.0547 0.6203 0.2903
O ×2 at 0.4137 0.9209 0.6027
O ×2 at 0.7379 0.1158 0.1510
O ×2 at 0.5824 0.6069 0.1043
O ×2 at 0.1797 0.0673 0.2883
O ×2 at 0.3227 0.1637 0.7642
O ×2 at 0.6162 0.2601 0.5861
Volume 514.9 Å³ per formula unit, formation energy -1.728 eV/atom

Ca2SiO4
Space group P-3m1 (No. 164), 14 atoms in the conventional cell
Cell: a = 5.546 Å, c = 6.733 Å
Ca ×2 at 0.6667 0.3333 0.8489
Ca ×1 at 0.0000 0.0000 0.0000
Ca ×1 at 0.0000 0.0000 0.5000
Si ×2 at 0.6667 0.3333 0.3030
O ×2 at 0.6667 0.3333 0.5378
O ×6 at 0.3554 0.1777 0.2058
Volume 89.7 Å³ per formula unit, formation energy -3.312 eV/atom
Same arrangement of atoms: Ca2GeO4

SrHgAs2O7
Space group P-1 (No. 2), 22 atoms in the conventional cell
Cell: a = 5.787 Å, b = 7.219 Å, c = 7.478 Å, α = 101.38 °, β = 90.01 °, γ = 99.07 °
Sr ×2 at 0.6821 0.2724 0.9374
Hg ×2 at 0.3108 0.8276 0.5942
As ×2 at 0.8166 0.7775 0.8190
As ×2 at 0.7915 0.6679 0.3805
O ×2 at 0.9383 0.2240 0.6514
O ×2 at 0.7606 0.6326 0.9655
O ×2 at 0.7913 0.6243 0.6030
O ×2 at 0.6086 0.9148 0.8225
O ×2 at 0.5875 0.8084 0.3670
O ×2 at 0.2832 0.5527 0.7364
O ×2 at 0.0910 0.8946 0.8420
Volume 151.1 Å³ per formula unit, formation energy -1.793 eV/atom

NiV2H6N2O6
Space group Pnma (No. 62), 68 atoms in the conventional cell
Cell: a = 5.593 Å, b = 10.968 Å, c = 11.967 Å
V ×8 at 0.6934 0.5298 0.1633
Ni ×4 at 0.5109 0.2500 0.0377
H ×4 at 0.5490 0.7500 0.4479
H ×4 at 0.5669 0.2500 0.3860
H ×8 at 0.7349 0.6762 0.3696
H ×8 at 0.7360 0.1776 0.2981
N ×4 at 0.7210 0.7500 0.4205
N ×4 at 0.7324 0.2500 0.3510
O ×8 at 0.4579 0.5656 0.2582
O ×8 at 0.6715 0.6166 0.0518
O ×8 at 0.6846 0.1166 0.1296
Volume 183.5 Å³ per formula unit, formation energy -1.313 eV/atom